# Crystal structures (calculated, ±0.7 kcal/mol per atom)

NaSrPrWO6
Space group F-43m (No. 216), 40 atoms in the conventional cell
Cell: a = 7.986 Å
Na ×4 at 0.5000 0.0000 0.0000; neighbours 6 O at 2.10 Å
Sr ×4 at 0.7500 0.2500 0.7500; neighbours 12 O at 2.83 Å
Pr ×4 at 0.7500 0.2500 0.2500; neighbours 12 O at 2.83 Å
W ×4 at 0.0000 0.0000 0.0000; neighbours 6 O at 1.89 Å
O ×24 at 0.7629 0.0000 0.0000; neighbours 1 W at 1.89 Å, 1 Na at 2.10 Å, 2 Pr at 2.83 Å, 2 Sr at 2.83 Å
Volume 127.3 Å³ per formula unit, formation energy -636 kcal/mol

---

MgI2O16
Space group P-1 (No. 2), 38 atoms in the conventional cell
Cell: a = 6.287 Å, b = 8.570 Å, c = 11.747 Å, α = 105.34 °, β = 91.16 °, γ = 92.10 °
Mg ×1 at 0.0000 0.5000 0.0000; neighbours 6 O at 1.88–2.35 Å
Mg ×1 at 0.5000 0.0000 0.5000; neighbours 6 O at 1.88–2.35 Å
I ×2 at 0.8234 0.1054 0.9604; neighbours 5 O at 1.75–2.16 Å, 1 I at 3.19 Å
I ×2 at 0.3144 0.3763 0.5207; neighbours 5 O at 1.75–2.21 Å, 1 I at 3.23 Å
O ×2 at 0.3620 0.2742 0.8459; neighbours 1 O at 1.20 Å
O ×2 at 0.9077 0.1927 0.6549; neighbours 1 O at 1.21 Å
O ×2 at 0.7493 0.9910 0.8171; neighbours 1 I at 1.75 Å
O ×2 at 0.2676 0.4556 0.6714; neighbours 1 I at 1.76 Å
O ×2 at 0.1120 0.1192 0.9985; neighbours 2 I at 1.85–2.16 Å
O ×2 at 0.5961 0.3727 0.4815; neighbours 2 I at 1.84–2.21 Å
O ×2 at 0.1592 0.6943 0.0651; neighbours 1 I at 1.82 Å, 1 Mg at 1.88 Å
O ×2 at 0.6996 0.8385 0.4883; neighbours 1 I at 1.81 Å, 1 Mg at 1.88 Å
O ×2 at 0.6464 0.1422 0.0773; neighbours 1 I at 1.76 Å
O ×2 at 0.1237 0.3801 0.4106; neighbours 1 I at 1.75 Å
O ×2 at 0.8828 0.5667 0.8299; neighbours 1 O at 1.21 Å, 1 Mg at 2.33 Å
O ×2 at 0.3517 0.9521 0.6703; neighbours 1 O at 1.21 Å, 1 Mg at 2.35 Å
O ×2 at 0.6817 0.5981 0.0888; neighbours 1 O at 1.20 Å, 1 Mg at 2.35 Å
O ×2 at 0.2837 0.8220 0.3571; neighbours 1 O at 1.21 Å, 1 Mg at 2.32 Å
O ×2 at 0.6981 0.5837 0.8084; neighbours 1 O at 1.21 Å
O ×2 at 0.1751 0.9040 0.6861; neighbours 1 O at 1.21 Å
Volume 304.8 Å³ per formula unit, formation energy -106 kcal/mol